Crystal structures (computed, from a machine-learned potential, ±0.05 eV per atom)

### PrRuO3
Space group Pnma (No. 62), 20 atoms in the conventional cell
Cell: a = 5.914 Å, b = 7.680 Å, c = 5.277 Å
Pr ×4 at 0.4248 0.7500 0.0274; neighbours 9 O at 2.33–3.12 Å
Ru ×4 at 0.5000 0.5000 0.5000; neighbours 6 O at 2.01–2.08 Å
O ×4 at 0.0392 0.7500 0.8959; neighbours 2 Ru at 2.01 Å, 3 Pr at 2.33–3.12 Å
O ×8 at 0.8058 0.4498 0.6813; neighbours 2 Ru at 2.07 Å, 3 Pr at 2.36–2.65 Å
Volume 59.9 Å³ per formula unit, formation energy -11.89 eV per formula unit

---

### TiCu2Sn
Space group Fm-3m (No. 225), 16 atoms in the conventional cell
Cell: a = 6.216 Å
Ti ×4 at 0.0000 0.0000 0.0000; neighbours 8 Cu at 2.69 Å, 6 Sn at 3.11 Å
Cu ×8 at 0.2500 0.7500 0.7500; neighbours 4 Sn at 2.69 Å, 4 Ti at 2.69 Å, 6 Cu at 3.11 Å
Sn ×4 at 0.0000 0.0000 0.5000; neighbours 8 Cu at 2.69 Å, 6 Ti at 3.11 Å
Volume 60.1 Å³ per formula unit, formation energy -0.57 eV per formula unit
Same arrangement of atoms: MgSc2Ru, WFe2Al, BeTaOs2, Nb2TcFe

---

### CsBiSiS4
Space group P2_1/c (No. 14), 28 atoms in the conventional cell
Cell: a = 9.253 Å, b = 6.912 Å, c = 12.837 Å, β = 108.66 °
Cs ×4 at 0.4282 0.2591 0.1048; neighbours 10 S at 3.43–4.49 Å
Si ×4 at 0.1818 0.7657 0.1540; neighbours 4 S at 2.10–2.16 Å
Bi ×4 at 0.9441 0.1530 0.1322; neighbours 6 S at 2.66–3.33 Å
S ×4 at 0.2146 0.9958 0.7452; neighbours 1 Si at 2.12 Å, 1 Bi at 2.68 Å, 2 Cs at 3.51–3.70 Å
S ×4 at 0.9428 0.7915 0.0605; neighbours 1 Si at 2.16 Å, 2 Bi at 2.66–3.00 Å, 1 Cs at 3.43 Å
S ×4 at 0.2223 0.5024 0.7655; neighbours 1 Si at 2.10 Å, 2 Bi at 2.81–3.33 Å, 3 Cs at 3.54–4.49 Å
S ×4 at 0.3140 0.7661 0.0480; neighbours 1 Si at 2.10 Å, 1 Bi at 2.80 Å, 4 Cs at 3.54–4.33 Å
Volume 194.5 Å³ per formula unit, formation energy -6.36 eV per formula unit